# Crystal structures of KSrNdMnO6 (calculated, from a machine-learned potential, ±7 meV/atom)

1) P4_2/nnm, 132.1 Å³ per formula unit, energy above the lowest 0 meV/atom; a = 8.089 Å, c = 8.072 Å
   K: 12 O at 2.86–2.93 Å
   Sr: 12 O at 2.80–2.89 Å
   Nd: 6 O at 2.16 Å
   Mn: 6 O at 1.86–1.89 Å
   O: 1 Mn at 1.86–1.89 Å, 1 Nd at 2.16 Å, 2 Sr at 2.80–2.89 Å, 2 K at 2.86–2.93 Å

2) P1, 131.6 Å³ per formula unit, energy above the lowest 10 meV/atom; a = 5.700 Å, b = 5.703 Å, c = 5.710 Å, α = 60.1 °, β = 89.8 °, γ = 60.0 °
   K: 12 O at 2.72–3.01 Å
   Sr: 12 O at 2.64–3.09 Å
   Nd: 6 O at 2.17 Å
   Mn: 6 O at 1.88 Å
   O: 1 Mn at 1.88 Å, 1 Nd at 2.17 Å, 2 Sr at 2.64–3.09 Å, 2 K at 2.72–3.01 Å

# Crystal structures of KSrPrMnO6

a) F-43m, 129.0 Å³ per formula unit, relative energy 11 meV/atom
   K: 12 O at 2.84 Å
   Sr: 12 O at 2.84 Å
   Pr: 6 O at 2.11 Å
   Mn: 6 O at 1.90 Å
   O: 1 Mn at 1.90 Å, 1 Pr at 2.11 Å, 2 K at 2.84 Å, 2 Sr at 2.84 Å
b) P4_2/mmc, 129.2 Å³ per formula unit, relative energy 0 meV/atom
   K: 12 O at 2.84–2.89 Å
   Sr: 12 O at 2.78–2.84 Å
   Pr: 6 O at 2.11 Å
   Mn: 6 O at 1.89 Å
   O: 1 Mn at 1.89 Å, 1 Pr at 2.11 Å, 2 Sr at 2.84 Å, 2 K at 2.84 Å
   O: 1 Mn at 1.90 Å, 1 Pr at 2.12 Å, 2 Sr at 2.78 Å, 2 K at 2.89 Å